Crystal structures (calculated, ±0.7 kcal/mol per atom)

Re3Br9O2
Space group P-1 (No. 2), 28 atoms in the conventional cell
Cell: a = 9.083 Å, b = 9.203 Å, c = 9.212 Å, α = 73.96 °, β = 85.02 °, γ = 84.41 °
Re ×2; neighbours 1 O at 1.65 Å, 4 Br at 2.44–2.53 Å
Re ×2; neighbours 1 Re at 2.28 Å, 5 Br at 2.49–2.71 Å
Re ×2; neighbours 1 Re at 2.28 Å, 5 Br at 2.44–3.14 Å
Br ×2; neighbours 1 O at 1.72 Å, 1 Re at 2.49 Å
Br ×2; neighbours 1 Re at 2.44 Å
Br ×2; neighbours 2 Re at 2.45–3.14 Å
Br ×2; neighbours 2 Re at 2.52–2.71 Å
Br ×2; neighbours 1 Re at 2.44 Å
Br ×2; neighbours 1 Re at 2.48 Å
Br ×2; neighbours 2 Re at 2.48–2.55 Å
Br ×2; neighbours 2 Re at 2.51–2.53 Å
Br ×2; neighbours 2 Re at 2.53–2.56 Å
O ×2; neighbours 1 Re at 1.65 Å
O ×2; neighbours 1 Br at 1.72 Å
Volume 367.6 Å³ per formula unit, formation energy -56 kcal/mol

---

Sr5Re3BrO15
Space group Pnma (No. 62), 96 atoms in the conventional cell
Cell: a = 7.388 Å, b = 18.440 Å, c = 10.536 Å
Sr ×8; neighbours 8 O at 2.55–3.11 Å, 2 Br at 3.18–3.98 Å
Sr ×4; neighbours 9 O at 2.56–3.14 Å, 2 Br at 3.14–3.54 Å
Sr ×8; neighbours 9 O at 2.49–2.72 Å
Re ×4; neighbours 5 O at 1.72–1.84 Å
Re ×8; neighbours 5 O at 1.74–1.84 Å
Br ×4; neighbours 6 Sr at 3.14–3.98 Å
O ×8; neighbours 1 Re at 1.74 Å, 3 Sr at 2.70–3.11 Å
O ×8; neighbours 1 Re at 1.83 Å, 3 Sr at 2.49–2.72 Å
O ×4; neighbours 1 Re at 1.72 Å, 1 Sr at 2.72 Å
O ×8; neighbours 1 Re at 1.84 Å, 3 Sr at 2.56–2.60 Å
O ×8; neighbours 1 Re at 1.81 Å, 3 Sr at 2.54–3.14 Å
O ×8; neighbours 1 Re at 1.83 Å, 3 Sr at 2.61–2.70 Å
O ×8; neighbours 1 Re at 1.82 Å, 3 Sr at 2.60–2.70 Å
O ×8; neighbours 1 Re at 1.84 Å, 3 Sr at 2.55–2.64 Å
Volume 358.8 Å³ per formula unit, formation energy -1369 kcal/mol

---

Sb4BrO6
Space group C2/m (No. 12), 44 atoms in the conventional cell
Cell: a = 18.303 Å, b = 4.037 Å, c = 10.786 Å, β = 109.77 °
Sb ×4; neighbours 4 O at 1.99–2.13 Å
Sb ×4; neighbours 4 O at 1.96–2.27 Å
Sb ×4; neighbours 4 O at 1.89–2.06 Å
Sb ×4; neighbours 4 O at 1.99–2.14 Å
Br ×4
O ×4; neighbours 3 Sb at 2.03–2.13 Å
O ×4; neighbours 3 Sb at 1.92–2.18 Å
O ×4; neighbours 3 Sb at 2.06–2.27 Å
O ×4; neighbours 3 Sb at 1.99–2.14 Å
O ×4; neighbours 2 Sb at 1.89–2.00 Å
O ×4; neighbours 2 Sb at 1.96–1.99 Å
Volume 187.5 Å³ per formula unit, formation energy -329 kcal/mol


Crystal structure

Sb8Br2O11
Space group P-1 (No. 2), 84 atoms in the conventional cell
Cell: a = 10.384 Å, b = 11.259 Å, c = 13.897 Å, α = 79.29 °, β = 76.67 °, γ = 73.03 °
Sb ×2 at 0.8142 0.3335 0.2134; neighbours 3 O at 1.95–2.05 Å
Sb ×2 at 0.0083 0.6203 0.1862; neighbours 4 O at 1.99–2.24 Å
Sb ×2 at 0.1588 0.4155 0.0301; neighbours 4 O at 1.98–2.29 Å
Sb ×2 at 0.0125 0.6127 0.5605; neighbours 4 O at 2.00–2.26 Å
Sb ×2 at 0.1764 0.9102 0.5536; neighbours 4 O at 2.00–2.27 Å
Sb ×2 at 0.9996 0.8946 0.9303; neighbours 3 O at 1.93–1.98 Å
Sb ×2 at 0.3405 0.1418 0.4912; neighbours 3 O at 1.96–2.06 Å
Sb ×2 at 0.7222 0.6197 0.3609; neighbours 4 O at 1.98–2.26 Å
Sb ×2 at 0.6983 0.1313 0.8647; neighbours 3 O at 1.97–2.05 Å, 1 Br at 3.05 Å
Sb ×2 at 0.2946 0.6311 0.3930; neighbours 4 O at 1.96–2.34 Å
Sb ×2 at 0.6910 0.8705 0.1365; neighbours 3 O at 1.95–1.99 Å
Sb ×2 at 0.8378 0.8545 0.6870; neighbours 3 O at 1.99–2.04 Å
Sb ×2 at 0.0222 0.8499 0.3136; neighbours 4 O at 2.00–2.44 Å
Sb ×2 at 0.3649 0.6453 0.9726; neighbours 3 O at 1.96–2.01 Å
Sb ×2 at 0.3376 0.3983 0.2438; neighbours 3 O at 1.96–2.01 Å
Sb ×2 at 0.6356 0.1138 0.2720; neighbours 4 O at 1.95–2.24 Å
Br ×2 at 0.4862 0.6332 0.5867
Br ×2 at 0.4503 0.1674 0.0932
Br ×2 at 0.5313 0.1037 0.6530
Br ×2 at 0.4792 0.3752 0.8310; neighbours 1 Sb at 3.05 Å
O ×2 at 0.8976 0.0258 0.8396; neighbours 3 Sb at 1.98–2.44 Å
O ×2 at 0.2415 0.0130 0.8089; neighbours 2 Sb at 1.95–1.99 Å
O ×2 at 0.1624 0.1393 0.9808; neighbours 2 Sb at 1.93–1.95 Å
O ×2 at 0.7398 0.7318 0.6648; neighbours 2 Sb at 1.98–2.04 Å
O ×2 at 0.7552 0.2313 0.9413; neighbours 2 Sb at 1.96 Å
O ×2 at 0.7743 0.2036 0.7289; neighbours 3 Sb at 1.99–2.34 Å
O ×2 at 0.1815 0.4478 0.1696; neighbours 3 Sb at 2.01–2.24 Å
O ×2 at 0.9088 0.2718 0.5670; neighbours 3 Sb at 2.07–2.14 Å
O ×2 at 0.0172 0.7347 0.6462; neighbours 2 Sb at 1.99 Å
O ×2 at 0.2064 0.8299 0.6995; neighbours 3 Sb at 2.04–2.11 Å
O ×2 at 0.9726 0.5235 0.0911; neighbours 3 Sb at 2.02–2.29 Å
O ×2 at 0.0086 0.9958 0.3814; neighbours 2 Sb at 2.00 Å
O ×2 at 0.6972 0.2606 0.1520; neighbours 3 Sb at 1.99–2.24 Å
O ×2 at 0.2034 0.2816 0.7893; neighbours 3 Sb at 1.99–2.26 Å
O ×2 at 0.7910 0.4259 0.0288; neighbours 2 Sb at 1.98–2.01 Å
O ×2 at 0.2151 0.5389 0.5313; neighbours 3 Sb at 2.00–2.15 Å
O ×2 at 0.2264 0.5326 0.3229; neighbours 2 Sb at 1.96 Å
O ×2 at 0.7817 0.7296 0.4281; neighbours 2 Sb at 1.96–1.98 Å
O ×2 at 0.0088 0.7574 0.8561; neighbours 2 Sb at 1.95–1.98 Å
O ×2 at 0.1800 0.0958 0.4564; neighbours 3 Sb at 2.00–2.27 Å
O ×2 at 0.7075 0.0002 0.4017; neighbours 3 Sb at 2.04–2.16 Å
O ×2 at 0.9240 0.5314 0.3110; neighbours 3 Sb at 1.99–2.26 Å
Volume 374.9 Å³ per formula unit, formation energy -679 kcal/mol